# Sn polymorphs (calculated, from a machine-learned potential, ±7 meV/atom)

a) Fd-3m, 33.9 Å³ per formula unit, energy above the lowest 0 meV/atom; a = 6.474 Å; origin choice 2
   Sn (0.625, 0.625, 0.125): 4 Sn at 2.80 Å

b) I4/mmm, 26.1 Å³ per formula unit, energy above the lowest 75 meV/atom; a = 3.928 Å, c = 3.383 Å
   Sn (0.000, 0.000, 0.000): 10 Sn at 3.25–3.38 Å

c) Pm-3n, 38.2 Å³ per formula unit, energy above the lowest 67 meV/atom; a = 12.070 Å
   Sn (0.000, 0.883, 0.691): 4 Sn at 2.80–2.82 Å
   Sn (0.750, 0.500, 0.000): 4 Sn at 2.82 Å
   Sn (0.683, 0.683, 0.683): 4 Sn at 2.78 Å

* * *

# Sn2OF2 polymorphs (±3 kJ/mol)

a) P-1, 93.4 Å³ per formula unit, energy above the lowest 22.0 kJ/mol
   Sn: 1 to 3 F at 2.05–2.62 Å, 1 to 2 O at 2.09–2.14 Å
   O: 3 Sn at 2.09–2.14 Å
   F: 2 Sn at 2.05–2.62 Å
b) C2/m, 92.0 Å³ per formula unit, energy above the lowest 0.0 kJ/mol
   Sn: 1 to 2 O at 2.05–2.09 Å, 2 to 4 F at 2.12–2.79 Å
   O: 3 Sn at 2.05–2.09 Å
   F: 3 Sn at 2.12–2.79 Å

* * *

# Sn2P3O10 polymorphs (±2 kcal/mol)

A) P2_1/c, 228.7 Å³ per formula unit, relative energy 38.9 kcal/mol; a = 12.104 Å, b = 8.330 Å, c = 9.605 Å, β = 109.2 °
   Sn: 5 O at 2.02–2.84 Å
   P: 4 O at 1.48–1.63 Å
   O: 1 to 2 P at 1.48–1.63 Å, 0 to 2 Sn at 2.02–2.84 Å
B) C2/c, 215.6 Å³ per formula unit, relative energy 56.7 kcal/mol; a = 11.077 Å, b = 10.298 Å, c = 9.042 Å, β = 123.3 °
   Sn: 4 O at 2.07–2.19 Å
   P: 4 O at 1.50–1.62 Å
   O: 1 to 2 P at 1.50–1.62 Å, 0 to 1 Sn at 2.07–2.19 Å
C) C2/c, 215.0 Å³ per formula unit, relative energy 56.7 kcal/mol; a = 11.079 Å, b = 10.302 Å, c = 9.016 Å, β = 123.3 °
   Sn: 4 O at 2.07–2.19 Å
   P: 4 O at 1.50–1.62 Å
   O: 1 to 2 P at 1.50–1.62 Å, 0 to 1 Sn at 2.07–2.19 Å
D) P-1, 207.4 Å³ per formula unit, relative energy 0.0 kcal/mol; a = 5.096 Å, b = 9.100 Å, c = 9.272 Å, α = 88.5 °, β = 87.0 °, γ = 75.0 °
   Sn: 3 to 5 O at 2.02–2.21 Å, 0 to 1 Sn at 2.79 Å
   P: 4 O at 1.49–1.61 Å
   O: 1 to 2 P at 1.49–1.61 Å, 0 to 1 Sn at 2.02–2.21 Å